## Crystal structures (computed, machine-learned potential, ±0.05 eV per atom)

### Ba3SnP3
Space group P2_1/c (No. 14), 28 atoms in the conventional cell
Cell: a = 8.759 Å, b = 12.604 Å, c = 8.584 Å, β = 114.27 °
Ba ×4 at 0.2678 0.0689 0.7997
Ba ×4 at 0.9400 0.2063 0.3232
Ba ×4 at 0.4991 0.6645 0.9903
Sn ×4 at 0.8365 0.9936 0.8619
P ×4 at 0.2457 0.1974 0.1259
P ×4 at 0.1572 0.9687 0.4194
P ×4 at 0.6674 0.3670 0.4333
Volume 216.0 Å³ per formula unit, formation energy -7.50 eV per formula unit

### Sn2TaS2
Space group P6_3/mmc (No. 194), 10 atoms in the conventional cell
Cell: a = 3.291 Å, c = 22.923 Å
Ta ×2 at 0.3333 0.6667 0.2500
Sn ×4 at 0.3333 0.6667 0.0593
S ×4 at 0.3333 0.6667 0.6817
Volume 107.5 Å³ per formula unit, formation energy -3.45 eV per formula unit